Relaxed crystal structures (calculated, ±5 kJ/mol per atom)

Nb3As
Space group P4_2/n (No. 86), 32 atoms in the conventional cell, origin choice 2
Cell: a = 10.270 Å, c = 5.185 Å
Nb ×8 at 0.8444 0.3351 0.2746; neighbours 12 Nb at 2.61–3.23 Å, 2 As at 2.62–2.64 Å
Nb ×8 at 0.2383 0.3978 0.4815; neighbours 4 As at 2.60–2.67 Å, 11 Nb at 2.87–3.53 Å
Nb ×8 at 0.9634 0.4432 0.7603; neighbours 3 As at 2.60–2.95 Å, 11 Nb at 2.85–3.53 Å
As ×8 at 0.2284 0.4569 0.9795; neighbours 9 Nb at 2.60–2.95 Å
Volume 68.4 Å³ per formula unit, formation energy -211 kJ/mol
Same arrangement of atoms: V3P, Nb3Ge, Nb3P

Sr2MgCrZrO6
Space group C2/m (No. 12), 22 atoms in the conventional cell
Cell: a = 11.155 Å, b = 5.559 Å, c = 5.344 Å, β = 111.22 °
Sr ×4 at 0.7122 0.5000 0.1869; neighbours 7 O at 2.41–3.02 Å
Mg ×2 at 0.5000 0.0000 0.5000; neighbours 6 O at 2.02–2.22 Å
Zr ×2 at 0.5000 0.0000 0.0000; neighbours 6 O at 2.02–2.15 Å
Cr ×2 at 0.5000 0.5000 0.5000; neighbours 4 O at 2.03 Å
O ×8 at 0.9230 0.7488 0.2097; neighbours 1 Mg at 2.02 Å, 1 Cr at 2.03 Å, 1 Zr at 2.15 Å, 2 Sr at 2.53–2.69 Å
O ×4 at 0.8418 0.5000 0.6597; neighbours 1 Zr at 2.02 Å, 1 Mg at 2.22 Å, 3 Sr at 2.41–3.02 Å
Volume 154.4 Å³ per formula unit, formation energy -3105 kJ/mol

NaNi2O4
Space group Pc (No. 7), 28 atoms in the conventional cell
Cell: a = 5.686 Å, b = 4.838 Å, c = 12.363 Å, β = 115.94 °
Na ×2 at 0.5021 0.9843 0.7489; neighbours 6 O at 2.31–2.51 Å
Na ×2 at 0.0016 0.6416 0.2512; neighbours 6 O at 2.33–2.54 Å
Ni ×2 at 0.2447 0.9947 0.9978; neighbours 6 O at 1.85–2.07 Å
Ni ×2 at 0.7532 0.0008 0.0024; neighbours 6 O at 1.84–1.89 Å
Ni ×2 at 0.5035 0.4974 0.0023; neighbours 6 O at 1.86–2.04 Å
Ni ×2 at 0.9965 0.4988 0.9993; neighbours 6 O at 1.86–1.89 Å
O ×2 at 0.4185 0.8431 0.4137; neighbours 3 Ni at 1.89–1.92 Å, 2 Na at 2.43–2.54 Å
O ×2 at 0.0826 0.8320 0.0881; neighbours 3 Ni at 1.89 Å, 2 Na at 2.44–2.51 Å
O ×2 at 0.8893 0.8197 0.4065; neighbours 3 Ni at 1.86–2.04 Å, 2 Na at 2.41–2.43 Å
O ×2 at 0.6120 0.8258 0.0946; neighbours 3 Ni at 1.86–2.07 Å, 2 Na at 2.39–2.43 Å
O ×2 at 0.1723 0.6551 0.9157; neighbours 3 Ni at 1.87 Å, 1 Na at 2.33 Å
O ×2 at 0.8324 0.6622 0.5868; neighbours 3 Ni at 1.86–1.88 Å, 1 Na at 2.35 Å
O ×2 at 0.6819 0.6843 0.9103; neighbours 3 Ni at 1.84–2.04 Å, 1 Na at 2.31 Å
O ×2 at 0.3106 0.6840 0.5883; neighbours 3 Ni at 1.85–2.03 Å, 1 Na at 2.31 Å
Volume 76.5 Å³ per formula unit, formation energy -821 kJ/mol

Na2GaNb3Si2P4O24
Space group P1 (No. 1), 108 atoms in the conventional cell
Cell: a = 8.620 Å, b = 8.628 Å, c = 22.023 Å, α = 90.11 °, β = 90.03 °, γ = 119.94 °
Na: neighbours 6 O at 2.29–2.64 Å
Nb: neighbours 6 O at 1.85–2.07 Å
Ga: neighbours 6 O at 1.85–2.03 Å
Si: neighbours 4 O at 1.56–1.65 Å
P: neighbours 4 O at 1.49–1.58 Å
O: neighbours 0 to 1 P at 1.49–1.58 Å, 0 to 1 Ga at 1.85–2.03 Å, 0 to 1 Nb at 1.85–2.07 Å, 0 to 1 Si at 1.56–1.65 Å, 0 to 1 Na at 2.29–2.64 Å
Volume 473.1 Å³ per formula unit, formation energy -9448 kJ/mol